Mixtures of solids and their lowest-energy products at 0 K (calculated, from a machine-learned potential)

PdO + B2O3 -> PdB2O4
Formation energies (eV): PdO -1.17; B2O3 -13.42; PdB2O4 -14.82.
ΔE = 1×(-14.82) − 1×(-1.17) − 1×(-13.42) = -0.23 ± 0.12 eV

InI3 + CsI -> CsInI4
Formation energies (eV): InI3 -2.32; CsI -3.61; CsInI4 -6.37.
ΔE = 1×(-6.37) − 1×(-2.32) − 1×(-3.61) = -0.44 ± 0.04 eV

AcBr3 + Tl: no products of lower energy found

CsBr + TcBr4: no products of lower energy found

2 P2S3 + 3 BaS -> P + 3 BaPS3
Formation energies (eV): P2S3 -1.053; BaS -4.907; P 0.000; BaPS3 -7.032.
ΔE = 1×(0.000) + 3×(-7.032) − 2×(-1.053) − 3×(-4.907) ≈ -4.27 ± 0.5 eV

Bi2S3 + Nd2S3: no products of lower energy found

HfF4 + Xe: no products of lower energy found

CeO2 + Lu2O3: no products of lower energy found

EuBr2 + Tl: no products of lower energy found

Bi2Se3 + Er2Se3: no products of lower energy found